Crystal structures (computed, ±0.05 eV per atom)

### ErCuTe2
Space group P3m1 (No. 156), 4 atoms in the conventional cell
Cell: a = 4.312 Å, c = 6.829 Å
Er ×1 at 0.6667 0.3333 0.0121; neighbours 6 Te at 2.99–3.09 Å, 3 Cu at 3.59 Å, 6 Er at 4.31 Å
Cu ×1 at 0.0000 0.0000 0.6334; neighbours 4 Te at 2.60 Å, 3 Er at 3.59 Å
Te ×1 at 0.0000 0.0000 0.2533; neighbours 1 Cu at 2.60 Å, 3 Er at 2.99 Å
Te ×1 at 0.3333 0.6667 0.7432; neighbours 3 Cu at 2.60 Å, 3 Er at 3.09 Å
Volume 110.0 Å³ per formula unit, formation energy -4.34 eV per formula unit
Same arrangement of atoms: LuAgTe2, HoAgTe2

### ErCuTl
Space group P-3m1 (No. 164), 6 atoms in the conventional cell
Cell: a = 4.450 Å, c = 7.731 Å
Er ×2 at 0.0000 0.0000 0.7887; neighbours 6 Cu at 2.98–3.11 Å, 6 Tl at 3.05–3.82 Å, 8 Er at 3.27–4.46 Å
Tl ×2 at 0.6667 0.3333 0.4230; neighbours 3 Tl at 2.83 Å, 6 Er at 3.05–3.82 Å, 1 Cu at 3.15 Å
Cu ×2 at 0.3333 0.6667 0.9843; neighbours 3 Cu at 2.58 Å, 6 Er at 2.98–3.11 Å, 1 Tl at 3.15 Å
Volume 66.3 Å³ per formula unit, formation energy -0.74 eV per formula unit
Same arrangement of atoms: DyCuTl, YbAgSn

### ErTmCu2
Space group Fm-3m (No. 225), 16 atoms in the conventional cell
Cell: a = 6.811 Å
Er ×4 at 0.0000 0.0000 0.5000; neighbours 8 Cu at 2.95 Å, 6 Tm at 3.41 Å
Tm ×4 at 0.0000 0.5000 0.5000; neighbours 8 Cu at 2.95 Å, 6 Er at 3.41 Å
Cu ×8 at 0.7500 0.7500 0.7500; neighbours 4 Er at 2.95 Å, 4 Tm at 2.95 Å
Volume 79.0 Å³ per formula unit, formation energy -1.03 eV per formula unit
Same arrangement of atoms: CaGdCd2, SrCdTl2, Mg2LaHo, Li2CdHg

### EuCu2
Space group Imma (No. 74), 12 atoms in the conventional cell
Cell: a = 4.424 Å, b = 7.207 Å, c = 7.489 Å
Eu ×4 at 0.5000 0.7500 0.9522; neighbours 12 Cu at 3.04–3.27 Å, 6 Eu at 3.67–4.42 Å
Cu ×8 at 0.0000 0.0620 0.8361; neighbours 4 Cu at 2.56–2.71 Å, 6 Eu at 3.04–3.27 Å
Volume 59.7 Å³ per formula unit, formation energy -0.29 eV per formula unit

### EuCu
Space group Pnma (No. 62), 8 atoms in the conventional cell
Cell: a = 7.951 Å, b = 4.363 Å, c = 6.003 Å
Eu ×4 at 0.6793 0.7500 0.3738; neighbours 7 Cu at 3.10–3.35 Å, 10 Eu at 3.88–4.36 Å
Cu ×4 at 0.5301 0.7500 0.8960; neighbours 2 Cu at 2.56 Å, 7 Eu at 3.10–3.35 Å
Volume 52.1 Å³ per formula unit, formation energy -0.22 eV per formula unit

### CuEuSeF
Space group P4/nmm (No. 129), 8 atoms in the conventional cell, origin choice 2
Cell: a = 4.020 Å, c = 8.753 Å
Eu ×2 at 0.2500 0.2500 0.6650; neighbours 4 F at 2.47 Å, 4 Se at 3.18 Å
Cu ×2 at 0.7500 0.2500 0.0000; neighbours 4 Se at 2.51 Å
Se ×2 at 0.7500 0.7500 0.8277; neighbours 4 Cu at 2.51 Å, 4 Eu at 3.18 Å
F ×2 at 0.2500 0.7500 0.5000; neighbours 4 Eu at 2.47 Å
Volume 70.7 Å³ per formula unit, formation energy -9.19 eV per formula unit